Relaxed crystal structures (calculated, from a machine-learned potential, ±0.03 eV per atom)

Cd4OF6
Space group P4_2/nmc (No. 137), 22 atoms in the conventional cell, origin choice 2
Cell: a = 7.453 Å, c = 5.367 Å
Cd ×8 at 0.7500 0.9980 0.9481; neighbours 1 O at 2.16 Å, 6 F at 2.22–2.41 Å
O ×2 at 0.7500 0.2500 0.7500; neighbours 4 Cd at 2.16 Å
F ×4 at 0.7500 0.7500 0.6782; neighbours 4 Cd at 2.22–2.35 Å
F ×8 at 0.0375 0.5375 0.7500; neighbours 4 Cd at 2.29–2.41 Å
Volume 149.1 Å³ per formula unit, formation energy -24.63 eV per formula unit

Cd2PO4F
Space group C2/c (No. 15), 64 atoms in the conventional cell
Cell: a = 13.830 Å, b = 6.678 Å, c = 10.487 Å, β = 121.19 °
Cd ×8 at 0.1580 0.0995 0.3470; neighbours 4 O at 2.21–2.29 Å, 2 F at 2.27–2.40 Å
Cd ×8 at 0.9486 0.2601 0.5148; neighbours 4 O at 2.20–2.33 Å, 2 F at 2.26–2.44 Å
P ×8 at 0.3238 0.9116 0.6942; neighbours 4 O at 1.53 Å
O ×8 at 0.8088 0.5813 0.5863; neighbours 1 P at 1.54 Å, 2 Cd at 2.22–2.29 Å
O ×8 at 0.7109 0.6383 0.1815; neighbours 1 P at 1.53 Å, 2 Cd at 2.22–2.25 Å
O ×8 at 0.5889 0.0301 0.1444; neighbours 1 P at 1.54 Å, 2 Cd at 2.20–2.33 Å
O ×8 at 0.8683 0.7729 0.1519; neighbours 1 P at 1.54 Å, 2 Cd at 2.21–2.24 Å
F ×8 at 0.0136 0.9170 0.8910; neighbours 4 Cd at 2.26–2.44 Å
Volume 103.6 Å³ per formula unit, formation energy -17.96 eV per formula unit

Sr5Cd5P6O24F2
Space group P1 (No. 1), 42 atoms in the conventional cell
Cell: a = 6.942 Å, b = 9.403 Å, c = 9.411 Å, α = 60.93 °, β = 89.04 °, γ = 86.30 °
Sr ×1 at 0.4859 0.2494 0.7335; neighbours 1 F at 2.40 Å, 8 O at 2.43–3.30 Å
Sr ×1 at 0.4789 0.7623 0.0160; neighbours 7 O at 2.46–2.82 Å, 1 F at 2.50 Å
Sr ×1 at 0.5328 0.0209 0.2384; neighbours 1 F at 2.43 Å, 7 O at 2.46–2.97 Å
Sr ×1 at 0.0103 0.7545 0.2576; neighbours 1 F at 2.43 Å, 7 O at 2.46–2.75 Å
Sr ×1 at 0.0358 0.2255 0.9812; neighbours 2 F at 2.48–2.96 Å, 7 O at 2.50–2.84 Å
Cd ×1 at 0.9779 0.9889 0.7383; neighbours 1 F at 2.19 Å, 5 O at 2.26–2.53 Å
Cd ×1 at 0.2618 0.3440 0.3014; neighbours 7 O at 2.24–2.57 Å
Cd ×1 at 0.7695 0.6708 0.6545; neighbours 6 O at 2.20–2.54 Å
Cd ×1 at 0.2534 0.6621 0.7049; neighbours 6 O at 2.23–2.59 Å
Cd ×1 at 0.7547 0.3501 0.3313; neighbours 5 O at 2.21–2.41 Å
P ×1 at 0.5276 0.4034 0.9701; neighbours 4 O at 1.53–1.56 Å
P ×1 at 0.4926 0.9797 0.6297; neighbours 4 O at 1.53–1.56 Å
P ×1 at 0.4992 0.6316 0.4016; neighbours 4 O at 1.53 Å
P ×1 at 0.9829 0.5936 0.0320; neighbours 4 O at 1.53–1.56 Å
P ×1 at 0.0203 0.0185 0.3788; neighbours 4 O at 1.53 Å
P ×1 at 0.9941 0.3682 0.5984; neighbours 4 O at 1.53–1.55 Å
O ×1 at 0.5685 0.5853 0.8760; neighbours 1 P at 1.54 Å, 2 Cd at 2.31–2.59 Å, 1 Sr at 2.62 Å
O ×1 at 0.5660 0.8873 0.5409; neighbours 1 P at 1.53 Å, 1 Cd at 2.20 Å, 1 Sr at 2.50 Å
O ×1 at 0.4352 0.5540 0.5794; neighbours 1 P at 1.54 Å, 1 Cd at 2.23 Å, 1 Sr at 2.51 Å
O ×1 at 0.9702 0.4073 0.1097; neighbours 1 P at 1.54 Å, 2 Cd at 2.41–2.57 Å, 1 Sr at 2.55 Å
O ×1 at 0.9302 0.1081 0.4670; neighbours 1 P at 1.54 Å, 2 Cd at 2.26–2.27 Å
O ×1 at 0.0659 0.4497 0.4220; neighbours 1 P at 1.54 Å, 1 Cd at 2.24 Å, 1 Sr at 2.51 Å
O ×1 at 0.5256 0.3386 0.1568; neighbours 1 P at 1.56 Å, 2 Cd at 2.28–2.35 Å, 1 Sr at 2.70 Å
O ×1 at 0.4557 0.1618 0.5105; neighbours 1 P at 1.53 Å, 1 Cd at 2.27 Å, 1 Sr at 2.62 Å
O ×1 at 0.5083 0.5063 0.3405; neighbours 1 P at 1.54 Å, 2 Cd at 2.21–2.51 Å, 2 Sr at 2.82–3.30 Å
O ×1 at 0.9805 0.6848 0.8426; neighbours 1 P at 1.56 Å, 3 Cd at 2.33–2.53 Å
O ×1 at 0.0520 0.8348 0.4995; neighbours 1 P at 1.54 Å, 2 Cd at 2.25–2.54 Å, 1 Sr at 2.75 Å
O ×1 at 0.9902 0.4855 0.6699; neighbours 1 P at 1.55 Å, 1 Cd at 2.20 Å, 1 Sr at 2.76 Å
O ×1 at 0.3259 0.3897 0.9131; neighbours 1 P at 1.54 Å, 1 Cd at 2.38 Å, 2 Sr at 2.50–2.78 Å
O ×1 at 0.3079 0.8995 0.7239; neighbours 1 P at 1.56 Å, 2 Cd at 2.38–2.41 Å, 1 Sr at 2.66 Å
O ×1 at 0.3593 0.7723 0.2870; neighbours 1 P at 1.53 Å, 3 Sr at 2.47–2.71 Å
O ×1 at 0.8167 0.6563 0.0992; neighbours 1 P at 1.53 Å, 2 Sr at 2.47–2.54 Å
O ×1 at 0.8847 0.0330 0.2450; neighbours 1 P at 1.53 Å, 3 Sr at 2.46–2.65 Å
O ×1 at 0.7944 0.3099 0.5968; neighbours 1 P at 1.53 Å, 1 Cd at 2.36 Å, 1 Sr at 2.43 Å
O ×1 at 0.1766 0.6222 0.0891; neighbours 1 P at 1.54 Å, 1 Cd at 2.44 Å, 2 Sr at 2.46–2.66 Å
O ×1 at 0.2054 0.0999 0.2950; neighbours 1 P at 1.54 Å, 1 Cd at 2.38 Å, 2 Sr at 2.47–2.84 Å
O ×1 at 0.1287 0.2201 0.7100; neighbours 1 P at 1.54 Å, 1 Cd at 2.37 Å, 2 Sr at 2.54–2.65 Å
O ×1 at 0.6742 0.2960 0.9363; neighbours 1 P at 1.53 Å, 3 Sr at 2.54–2.97 Å
O ×1 at 0.6411 0.9626 0.7585; neighbours 1 P at 1.55 Å, 1 Cd at 2.36 Å, 2 Sr at 2.54–2.74 Å
O ×1 at 0.6954 0.7038 0.3903; neighbours 1 P at 1.54 Å, 1 Cd at 2.41 Å, 2 Sr at 2.46–2.77 Å
F ×1 at 0.3990 0.0356 0.9946; neighbours 4 Sr at 2.40–2.96 Å
F ×1 at 0.9645 0.9721 0.9789; neighbours 1 Cd at 2.19 Å, 2 Sr at 2.43–2.48 Å
Volume 535.8 Å³ per formula unit, formation energy -117.01 eV per formula unit

Cd2Sb5O2F31
Space group P-1 (No. 2), 80 atoms in the conventional cell
Cell: a = 10.354 Å, b = 10.489 Å, c = 11.530 Å, α = 89.79 °, β = 63.38 °, γ = 89.11 °
Cd ×2 at 0.6367 0.3572 0.0007; neighbours 7 F at 2.05–2.46 Å
Cd ×2 at 0.8618 0.8615 0.9995; neighbours 7 F at 2.06–2.48 Å
Sb ×1 at 0.5000 0.0000 0.0000; neighbours 6 F at 1.85–1.88 Å
Sb ×1 at 0.0000 0.5000 0.0000; neighbours 6 F at 1.86–1.89 Å
Sb ×2 at 0.2020 0.3352 0.2801; neighbours 6 F at 1.87–1.90 Å
Sb ×2 at 0.3129 0.8475 0.7193; neighbours 6 F at 1.87–1.91 Å
Sb ×2 at 0.9665 0.1511 0.7191; neighbours 6 F at 1.86–1.91 Å
Sb ×2 at 0.5187 0.6664 0.2787; neighbours 6 F at 1.87–1.90 Å
O ×2 at 0.2953 0.0011 0.4057
O ×2 at 0.2153 0.5058 0.5729
F ×2 at 0.3579 0.1145 0.0002; neighbours 1 Sb at 1.88 Å, 1 Cd at 2.28 Å
F ×2 at 0.1811 0.5111 0.0003; neighbours 1 Sb at 1.88 Å, 1 Cd at 2.35 Å
F ×2 at 0.8754 0.0125 0.8290; neighbours 1 Sb at 1.89 Å, 1 Cd at 2.48 Å
F ×2 at 0.5553 0.4997 0.2127; neighbours 1 Sb at 1.87 Å
F ×2 at 0.8253 0.1475 0.6587; neighbours 1 Sb at 1.88 Å
F ×2 at 0.6042 0.6223 0.3865; neighbours 1 Sb at 1.87 Å
F ×2 at 0.8467 0.2631 0.8561; neighbours 1 Sb at 1.91 Å, 1 Cd at 2.28 Å
F ×2 at 0.7014 0.7180 0.1481; neighbours 1 Sb at 1.90 Å, 1 Cd at 2.34 Å
F ×2 at 0.3963 0.2934 0.1664; neighbours 1 Sb at 1.89 Å, 1 Cd at 2.46 Å
F ×2 at 0.1113 0.8448 0.7843; neighbours 1 Sb at 1.88 Å
F ×2 at 0.4103 0.0004 0.1799; neighbours 1 Sb at 1.85 Å
F ×2 at 0.0906 0.4995 0.8192; neighbours 1 Sb at 1.86 Å
F ×1 at 0.5000 0.5000 0.0000; neighbours 2 Cd at 2.05 Å
F ×1 at 0.0000 0.0000 0.0000; neighbours 2 Cd at 2.06 Å
F ×2 at 0.6125 0.1382 0.0004; neighbours 1 Sb at 1.87 Å, 1 Cd at 2.31 Å
F ×2 at 0.9895 0.6798 0.0000; neighbours 1 Sb at 1.89 Å, 1 Cd at 2.30 Å
F ×2 at 0.1510 0.2826 0.1486; neighbours 1 Sb at 1.90 Å, 1 Cd at 2.33 Å
F ×2 at 0.2958 0.7361 0.8562; neighbours 1 Sb at 1.91 Å, 1 Cd at 2.27 Å
F ×2 at 0.1035 0.1540 0.7838; neighbours 1 Sb at 1.88 Å
F ×2 at 0.4387 0.7078 0.1646; neighbours 1 Sb at 1.89 Å, 1 Cd at 2.46 Å
F ×2 at 0.2310 0.5012 0.2140; neighbours 1 Sb at 1.87 Å
F ×2 at 0.2945 0.9867 0.8293; neighbours 1 Sb at 1.89 Å, 1 Cd at 2.48 Å
F ×2 at 0.1751 0.1683 0.3436; neighbours 1 Sb at 1.87 Å
F ×2 at 0.3273 0.7023 0.6209; neighbours 1 Sb at 1.87 Å
F ×2 at 0.2606 0.3823 0.4065; neighbours 1 Sb at 1.88 Å
F ×2 at 0.3302 0.9585 0.5857; neighbours 1 Sb at 1.87 Å
F ×2 at 0.0821 0.0387 0.5853; neighbours 1 Sb at 1.87 Å
F ×2 at 0.3325 0.6204 0.4038; neighbours 1 Sb at 1.89 Å
F ×2 at 0.0495 0.2949 0.6202; neighbours 1 Sb at 1.86 Å
F ×2 at 0.4817 0.8332 0.3431; neighbours 1 Sb at 1.87 Å
F ×2 at 0.0078 0.3784 0.3866; neighbours 1 Sb at 1.88 Å
F ×2 at 0.5141 0.8498 0.6585; neighbours 1 Sb at 1.88 Å
Volume 559.7 Å³ per formula unit, formation energy -82.49 eV per formula unit

CdSb5OF28
Space group P2_1/c (No. 14), 140 atoms in the conventional cell
Cell: a = 17.959 Å, b = 12.061 Å, c = 9.813 Å, β = 97.37 °
Cd ×4 at 0.2380 0.3611 0.6976; neighbours 9 F at 2.28–2.50 Å
Sb ×4 at 0.4055 0.2736 0.4788; neighbours 6 F at 1.85–1.90 Å
Sb ×4 at 0.0631 0.2393 0.4081; neighbours 6 F at 1.83–2.06 Å
Sb ×4 at 0.3669 0.6398 0.7414; neighbours 6 F at 1.85–2.00 Å
Sb ×4 at 0.1650 0.6119 0.5565; neighbours 6 F at 1.84–2.07 Å
Sb ×4 at 0.2069 0.0314 0.5941; neighbours 6 F at 1.83–1.99 Å
O ×4 at 0.5737 0.0105 0.2856
F ×4 at 0.3390 0.6506 0.9160; neighbours 1 Sb at 1.85 Å
F ×4 at 0.2343 0.1686 0.6797; neighbours 1 Sb at 1.89 Å, 1 Cd at 2.33 Å
F ×4 at 0.0280 0.3612 0.3086; neighbours 1 Sb at 1.83 Å
F ×4 at 0.3829 0.6221 0.5605; neighbours 1 Sb at 1.85 Å
F ×4 at 0.3132 0.3216 0.5340; neighbours 1 Sb at 1.90 Å, 1 Cd at 2.28 Å
F ×4 at 0.1453 0.3157 0.5071; neighbours 1 Sb at 1.90 Å, 1 Cd at 2.40 Å
F ×4 at 0.4105 0.4106 0.3842; neighbours 1 Sb at 1.90 Å
F ×4 at 0.1122 0.1072 0.5176; neighbours 2 Sb at 1.99–2.06 Å
F ×4 at 0.3926 0.1393 0.5706; neighbours 1 Sb at 1.88 Å
F ×4 at 0.4914 0.2204 0.4152; neighbours 1 Sb at 1.85 Å
F ×4 at 0.2990 0.9706 0.6661; neighbours 1 Sb at 1.86 Å
F ×4 at 0.3461 0.2188 0.3195; neighbours 1 Sb at 1.90 Å, 1 Cd at 2.35 Å
F ×4 at 0.1579 0.9953 0.7414; neighbours 1 Sb at 1.84 Å
F ×4 at 0.1736 0.9084 0.4944; neighbours 1 Sb at 1.83 Å
F ×4 at 0.2454 0.0905 0.4391; neighbours 1 Sb at 1.89 Å, 1 Cd at 2.43 Å
F ×4 at 0.3322 0.4910 0.7405; neighbours 1 Sb at 1.90 Å, 1 Cd at 2.30 Å
F ×4 at 0.2319 0.5022 0.5098; neighbours 1 Sb at 1.88 Å, 1 Cd at 2.50 Å
F ×4 at 0.0794 0.5456 0.4717; neighbours 1 Sb at 1.84 Å
F ×4 at 0.1190 0.7216 0.6454; neighbours 1 Sb at 1.84 Å
F ×4 at 0.3882 0.7903 0.7408; neighbours 1 Sb at 1.86 Å
F ×4 at 0.9998 0.1323 0.3258; neighbours 1 Sb at 1.84 Å
F ×4 at 0.1329 0.2039 0.2849; neighbours 1 Sb at 1.90 Å, 1 Cd at 2.31 Å
F ×4 at 0.1663 0.5176 0.7135; neighbours 1 Sb at 1.91 Å, 1 Cd at 2.30 Å
F ×4 at 0.2609 0.6771 0.6678; neighbours 2 Sb at 2.00–2.07 Å
F ×4 at 0.4582 0.3395 0.6330; neighbours 1 Sb at 1.86 Å
F ×4 at 0.0105 0.2574 0.5557; neighbours 1 Sb at 1.84 Å
F ×4 at 0.1883 0.6990 0.4144; neighbours 1 Sb at 1.84 Å
F ×4 at 0.4642 0.5924 0.8072; neighbours 1 Sb at 1.87 Å
Volume 527.0 Å³ per formula unit, formation energy -76.37 eV per formula unit

CdPdF6
Space group R-3 (No. 148), 24 atoms in the conventional cell
Cell: a = 5.038 Å, c = 14.362 Å
Cd ×3 at 0.3333 0.6667 0.1667; neighbours 6 F at 2.22 Å
Pd ×3 at 0.0000 0.0000 0.0000; neighbours 6 F at 1.89 Å
F ×18 at 0.3116 0.2974 0.0772; neighbours 1 Pd at 1.89 Å, 1 Cd at 2.22 Å
Volume 105.2 Å³ per formula unit, formation energy -13.61 eV per formula unit


Relaxed crystal structures (±0.03 eV/atom)

CdPtF6
Space group R-3 (No. 148), 24 atoms in the conventional cell
Cell: a = 5.073 Å, c = 14.597 Å
Cd ×3 at 0.0000 0.0000 0.0000; neighbours 6 F at 2.22 Å
Pt ×3 at 0.3333 0.6667 0.1667; neighbours 6 F at 1.93 Å
F ×18 at 0.0213 0.3639 0.0891; neighbours 1 Pt at 1.93 Å, 1 Cd at 2.22 Å
Volume 108.5 Å³ per formula unit, formation energy -1.796 eV/atom

RbCdF3
Space group Pm-3m (No. 221), 5 atoms in the conventional cell
Cell: a = 4.382 Å
Rb ×1 at 0.5000 0.5000 0.5000; neighbours 12 F at 3.10 Å
Cd ×1 at 0.0000 0.0000 0.0000; neighbours 6 F at 2.19 Å
F ×3 at 0.5000 0.0000 0.0000; neighbours 2 Cd at 2.19 Å, 4 Rb at 3.10 Å
Volume 84.2 Å³ per formula unit, formation energy -2.688 eV/atom

CdRhF6
Space group P-1 (No. 2), 8 atoms in the conventional cell
Cell: a = 5.017 Å, b = 5.096 Å, c = 5.597 Å, α = 63.78 °, β = 63.62 °, γ = 60.90 °
Cd ×1 at 0.5000 0.5000 0.5000; neighbours 6 F at 2.19–2.23 Å
Rh ×1 at 0.0000 0.0000 0.0000; neighbours 6 F at 1.89–1.92 Å
F ×2 at 0.3811 0.7840 0.7674; neighbours 1 Rh at 1.89 Å, 1 Cd at 2.23 Å
F ×2 at 0.0705 0.3853 0.7674; neighbours 1 Rh at 1.92 Å, 1 Cd at 2.19 Å
F ×2 at 0.2261 0.9304 0.2297; neighbours 1 Rh at 1.89 Å, 1 Cd at 2.23 Å
Volume 107.2 Å³ per formula unit, formation energy -1.831 eV/atom

Cd4SF6
Space group R-3m (No. 166), 33 atoms in the conventional cell
Cell: a = 3.808 Å, c = 36.861 Å
Cd ×6 at 0.0000 0.0000 0.2081; neighbours 8 F at 2.27–2.33 Å
Cd ×6 at 0.3333 0.6667 0.2919; neighbours 4 F at 2.31–2.35 Å, 3 S at 2.68 Å
S ×3 at 0.6667 0.3333 0.3333; neighbours 6 Cd at 2.68 Å
F ×6 at 0.0000 0.0000 0.1458; neighbours 4 Cd at 2.30–2.33 Å
F ×6 at 0.3333 0.6667 0.1041; neighbours 4 Cd at 2.31–2.33 Å
F ×6 at 0.6667 0.3333 0.0636; neighbours 4 Cd at 2.27–2.35 Å
Volume 154.3 Å³ per formula unit, formation energy -2.111 eV/atom